# Relaxed crystal structure (computed, from a machine-learned potential, ±3 kJ/mol per atom)

CeB7IO15
Space group P2_1/c (No. 14), 96 atoms in the conventional cell
Cell: a = 7.969 Å, b = 16.811 Å, c = 12.621 Å, β = 128.81 °
Ce ×4 at 0.6123 0.2060 0.7505; neighbours 7 O at 1.77–2.65 Å, 1 I at 3.62 Å
B ×4 at 0.9588 0.0735 0.2155; neighbours 3 O at 1.36 Å
B ×4 at 0.1354 0.1853 0.3691; neighbours 4 O at 1.42–1.53 Å
B ×4 at 0.2177 0.2058 0.7570; neighbours 4 O at 1.41–1.49 Å
B ×4 at 0.8728 0.2047 0.1121; neighbours 4 O at 1.40–1.49 Å
B ×4 at 0.5017 0.2429 0.4808; neighbours 3 O at 1.36 Å
B ×4 at 0.0396 0.0730 0.7374; neighbours 3 O at 1.35–1.37 Å
B ×4 at 0.0265 0.2736 0.0119; neighbours 3 O at 1.36 Å
I ×4 at 0.3948 0.4048 0.6399; neighbours 1 Ce at 3.62 Å
O ×4 at 0.1763 0.1353 0.7983; neighbours 2 B at 1.35–1.41 Å
O ×4 at 0.3564 0.2056 0.4874; neighbours 2 B at 1.36–1.47 Å, 1 Ce at 2.59 Å
O ×4 at 0.8677 0.2328 0.0004; neighbours 2 B at 1.36–1.46 Å, 1 Ce at 2.50 Å
O ×4 at 0.0836 0.2731 0.7442; neighbours 3 B at 1.49–1.53 Å
O ×4 at 0.2016 0.1986 0.6345; neighbours 2 B at 1.36–1.47 Å, 1 Ce at 2.62 Å
O ×4 at 0.9144 0.9941 0.1900; neighbours 2 B at 1.35–1.37 Å
O ×4 at 0.8425 0.1219 0.1050; neighbours 2 B at 1.36–1.40 Å
O ×4 at 0.1051 0.1024 0.3442; neighbours 2 B at 1.36–1.42 Å
O ×4 at 0.7018 0.2511 0.6024; neighbours 2 B at 1.36–1.49 Å, 1 Ce at 2.50 Å
O ×4 at 0.2571 0.9614 0.6507; neighbours 1 O at 1.20 Å
O ×4 at 0.4449 0.2279 0.8618; neighbours 2 B at 1.36–1.47 Å, 1 Ce at 2.50 Å
O ×4 at 0.6889 0.1046 0.7730; neighbours 1 Ce at 1.77 Å
O ×4 at 0.9873 0.2809 0.8907; neighbours 2 B at 1.36–1.48 Å, 1 Ce at 2.65 Å
O ×4 at 0.2597 0.0256 0.6091; neighbours 1 O at 1.20 Å
O ×4 at 0.8614 0.0815 0.6041; neighbours 1 B at 1.37 Å
Volume 329.4 Å³ per formula unit, formation energy −5275 kJ/mol

# Mixtures of solids and their lowest-energy products at 0 K

CeI3 + CdI2: no products of lower energy found
FeBr3 + PbBr2: no products of lower energy found
Eu2O3 + Ba ⟶ BaO + 2 EuO   -0.81 ± 0.12 eV
Nd2O3 + Pu: no products of lower energy found
ThS2 + Zn: no products of lower energy found
H2O + 2 Cs ⟶ CsH + CsHO   -1.60 ± 0.3 eV

# Relaxed crystal structures

### KICl4O
Space group P2_1/c (No. 14), 28 atoms in the conventional cell
Cell: a = 4.889 Å, b = 12.968 Å, c = 12.912 Å, β = 105.86 °
K ×4 at 0.1785 0.6610 0.9295
I ×4 at 0.6971 0.0493 0.1976
Cl ×4 at 0.4396 0.2161 0.2052
Cl ×4 at 0.9647 0.8892 0.1858
Cl ×4 at 0.6484 0.9932 0.3876
Cl ×4 at 0.7616 0.1005 0.0264
O ×4 at 0.2460 0.2901 0.9620
Volume 196.9 Å³ per formula unit, formation energy -295 kJ/mol

### N3S4ICl2
Space group P2_1/c (No. 14), 40 atoms in the conventional cell
Cell: a = 6.082 Å, b = 8.661 Å, c = 17.418 Å, β = 91.63 °
S ×4 at 0.7145 0.2538 0.7397
S ×4 at 0.4884 0.3986 0.6024
S ×4 at 0.9821 0.1591 0.6840
S ×4 at 0.1381 0.7622 0.9763
I ×4 at 0.7185 0.7078 0.1241
N ×4 at 0.3569 0.8549 0.9650
N ×4 at 0.9769 0.3093 0.0955
N ×4 at 0.5533 0.3449 0.6845
Cl ×4 at 0.9935 0.0689 0.8515
Cl ×4 at 0.5574 0.4990 0.8952
Volume 229.3 Å³ per formula unit, formation energy 282 kJ/mol

### VNICl3
Space group P-1 (No. 2), 12 atoms in the conventional cell
Cell: a = 5.893 Å, b = 7.598 Å, c = 8.177 Å, α = 62.32 °, β = 76.42 °, γ = 71.15 °
V ×2 at 0.2548 0.6169 0.8535
I ×2 at 0.2944 0.1339 0.6776
N ×2 at 0.2996 0.8476 0.7446
Cl ×2 at 0.1468 0.2659 0.0700
Cl ×2 at 0.2222 0.5720 0.6077
Cl ×2 at 0.3395 0.5851 0.1437
Volume 152.6 Å³ per formula unit, formation energy -404 kJ/mol

# Relaxed crystal structure

C3IClO2F6
Space group P2_1/c (No. 14), 52 atoms in the conventional cell
Cell: a = 10.918 Å, b = 7.811 Å, c = 9.477 Å, β = 100.25 °
C ×4 at 0.7957 0.3456 0.9286; neighbours 2 O at 1.22–1.29 Å, 1 C at 1.55 Å
C ×4 at 0.2769 0.8027 0.1560; neighbours 3 F at 1.33 Å, 1 C at 1.55 Å
C ×4 at 0.6402 0.7539 0.5674; neighbours 3 F at 1.31 Å, 1 I at 2.21 Å
I ×4 at 0.1645 0.3129 0.9496; neighbours 1 O at 2.21 Å, 1 C at 2.21 Å, 1 Cl at 2.40 Å
Cl ×4 at 0.9055 0.9453 0.1769; neighbours 1 I at 2.40 Å
O ×4 at 0.7245 0.0265 0.4417; neighbours 1 C at 1.29 Å, 1 I at 2.21 Å
O ×4 at 0.9071 0.3346 0.9724; neighbours 1 C at 1.22 Å
F ×4 at 0.6281 0.3523 0.4051; neighbours 1 C at 1.33 Å
F ×4 at 0.5761 0.7621 0.9371; neighbours 1 C at 1.31 Å
F ×4 at 0.6366 0.8885 0.1391; neighbours 1 C at 1.31 Å
F ×4 at 0.5959 0.6193 0.1342; neighbours 1 C at 1.31 Å
F ×4 at 0.2042 0.5624 0.6624; neighbours 1 C at 1.33 Å
F ×4 at 0.3221 0.7532 0.2896; neighbours 1 C at 1.33 Å
Volume 198.8 Å³ per formula unit, formation energy -1601 kJ/mol

# Mixtures of solids and their lowest-energy products at 0 K

3 CoI2 + 2 Dy ⟶ 3 Co + 2 DyI3
Formation energies (eV): CoI2 -0.904; Dy 0.000; Co 0.000; DyI3 -6.050.
ΔE = 3×(0.000) + 2×(-6.050) − 3×(-0.904) − 2×(0.000) ≈ -9.39 ± 0.2 eV

3 IrS2 + 6 Fe ⟶ FeIr3 + 4 FeS + FeS2
Formation energies (eV): IrS2 -1.38; Fe 0.00; FeIr3 -0.25; FeS -0.93; FeS2 -1.74.
ΔE = 1×(-0.25) + 4×(-0.93) + 1×(-1.74) − 3×(-1.38) − 6×(0.00) = -1.57 ± 0.5 eV

SbBr3 + Bi ⟶ Sb + BiBr3
Formation energies (eV): SbBr3 -2.60; Bi 0.00; Sb 0.00; BiBr3 -2.70.
ΔE = 1×(0.00) + 1×(-2.70) − 1×(-2.60) − 1×(0.00) = -0.10 ± 0.1 eV

GeS + Mg ⟶ Ge + MgS
Formation energies (eV): GeS -0.61; Mg 0.00; Ge 0.00; MgS -3.49.
ΔE = 1×(0.00) + 1×(-3.49) − 1×(-0.61) − 1×(0.00) = -2.88 ± 0.1 eV

3 XeF4 + 4 Tb ⟶ 3 Xe + 4 TbF3
Formation energies (eV): XeF4 -2.72; Tb 0.00; Xe 0.00; TbF3 -17.60.
ΔE = 3×(0.00) + 4×(-17.60) − 3×(-2.72) − 4×(0.00) = -62.24 ± 0.4 eV

SiSe2 + CeSe2: no products of lower energy found

2 CoI2 + Hf ⟶ 2 Co + HfI4
Formation energies (kcal/mol): CoI2 -21; Hf 0; Co 0; HfI4 -119.
ΔE = 2×(0) + 1×(-119) − 2×(-21) − 1×(0) = -77 ± 3 kcal/mol

6 Ir2S3 + 13 W ⟶ 4 WIr3 + 9 WS2
Formation energies (kcal/mol): Ir2S3 -52.2; W 0.0; WIr3 -32.5; WS2 -62.0.
ΔE = 4×(-32.5) + 9×(-62.0) − 6×(-52.2) − 13×(0.0) ≈ -375 ± 30 kcal/mol

SrF2 + La: no products of lower energy found

Cs2S + Cd: no products of lower energy found

Rb2O + SrO: no products of lower energy found

Er2S3 + TcS2: no products of lower energy found

GeSe + Ba ⟶ Ge + BaSe
Formation energies (kcal/mol): GeSe -11; Ba 0; Ge 0; BaSe -110.
ΔE = 1×(0) + 1×(-110) − 1×(-11) − 1×(0) = -99 ± 3 kcal/mol

GeS2 + PdS2: no products of lower energy found

In2O3 + CeO2: no products of lower energy found

GeO2 + UO3: no products of lower energy found